Polymorphs of Tl3Bi (computed, from a machine-learned potential, ±0.6 kcal/mol)

1) Pm-3m, 116.9 Å³ per formula unit, energy above the lowest 0.0 kcal/mol; a = 4.889 Å
   Tl (0.500, 0.000, 0.000): 4 Bi at 3.46 Å, 8 Tl at 3.46 Å
   Bi (0.500, 0.500, 0.500): 12 Tl at 3.46 Å
2) P-6m2, 115.2 Å³ per formula unit, energy above the lowest 4.4 kcal/mol; a = 3.448 Å, c = 11.189 Å
   Tl (0.000, 0.000, 0.000): 12 Tl at 3.41–3.45 Å
   Tl (0.667, 0.333, 0.753): 9 Tl at 3.41–3.45 Å, 3 Bi at 3.46 Å
   Bi (0.000, 0.000, 0.500): 6 Bi at 3.45 Å, 6 Tl at 3.46 Å
3) P6_3/mmc, 117.2 Å³ per formula unit, energy above the lowest 0.0 kcal/mol; a = 6.999 Å, c = 5.524 Å
   Tl (0.167, 0.334, 0.250): 4 Bi at 3.42–3.50 Å, 8 Tl at 3.42–3.50 Å
   Bi (0.333, 0.667, 0.750): 12 Tl at 3.42–3.50 Å